Crystal structure (calculated, machine-learned potential, ±0.05 eV/atom)

CeB4
Space group P4/mbm (No. 127), 20 atoms in the conventional cell
Cell: a = 7.185 Å, c = 4.084 Å
Ce ×4 at 0.8144 0.3144 0.0000; neighbours 18 B at 2.75–3.08 Å, 7 Ce at 3.71–4.08 Å
B ×8 at 0.6756 0.5385 0.5000; neighbours 5 B at 1.74–1.83 Å, 4 Ce at 2.79–2.85 Å
B ×4 at 0.0000 0.0000 0.7970; neighbours 5 B at 1.66–1.77 Å, 4 Ce at 2.75 Å
B ×4 at 0.4121 0.9121 0.5000; neighbours 3 B at 1.74–1.79 Å, 6 Ce at 2.92–3.08 Å
Volume 52.7 Å³ per formula unit, formation energy -0.655 eV/atom